Relaxed crystal structures (calculated, from a machine-learned potential, ±0.7 kcal/mol per atom)

MgZn6V12O24
Space group P3 (No. 143), 43 atoms in the conventional cell
Cell: a = 5.878 Å, c = 15.041 Å
Mg ×1 at 0.6667 0.3333 0.8316; neighbours 6 O at 2.06–2.09 Å
V ×3 at 0.1628 0.8375 0.8323; neighbours 6 O at 2.04–2.08 Å, 2 V at 2.87 Å
V ×3 at 0.8367 0.1620 0.4955; neighbours 6 O at 1.98–2.04 Å, 2 V at 2.87 Å
V ×1 at 0.0000 0.0000 0.6668; neighbours 6 O at 2.03–2.11 Å
V ×3 at 0.4968 0.5029 0.1723; neighbours 6 O at 1.98–2.06 Å
V ×1 at 0.6667 0.3333 0.3342; neighbours 6 O at 2.01 Å
V ×1 at 0.0000 0.0000 0.0423; neighbours 4 O at 1.91 Å
Zn ×1 at 0.6667 0.3333 0.9855; neighbours 4 O at 1.82–2.04 Å
Zn ×1 at 0.3333 0.6667 0.6288; neighbours 4 O at 1.99 Å
Zn ×1 at 0.3333 0.6667 0.9963; neighbours 6 O at 2.14 Å
Zn ×1 at 0.0000 0.0000 0.2926; neighbours 4 O at 1.95–1.97 Å
Zn ×1 at 0.6667 0.3333 0.6780; neighbours 4 O at 1.80–2.03 Å
Zn ×1 at 0.3333 0.6667 0.3753; neighbours 4 O at 1.94–1.98 Å
O ×3 at 0.5007 0.0013 0.9099; neighbours 2 Zn at 2.04–2.14 Å, 1 Mg at 2.06 Å, 2 V at 2.08 Å
O ×1 at 0.3333 0.6667 0.7615; neighbours 1 Zn at 2.00 Å, 3 V at 2.04 Å
O ×3 at 0.8341 0.1660 0.7511; neighbours 1 Zn at 2.03 Å, 3 V at 2.07–2.11 Å, 1 Mg at 2.09 Å
O ×3 at 0.1495 0.3038 0.5790; neighbours 1 Zn at 1.99 Å, 3 V at 2.03–2.04 Å
O ×1 at 0.0000 0.0000 0.9144; neighbours 4 V at 1.92–2.07 Å
O ×1 at 0.0000 0.0000 0.4235; neighbours 1 Zn at 1.97 Å, 3 V at 1.98 Å
O ×3 at 0.5110 0.4843 0.4186; neighbours 1 Zn at 1.94 Å, 3 V at 2.01–2.03 Å
O ×3 at 0.8192 0.6396 0.2493; neighbours 1 Zn at 1.95 Å, 3 V at 2.01 Å
O ×1 at 0.6667 0.3333 0.5582; neighbours 1 Zn at 1.80 Å, 3 V at 1.98 Å
O ×1 at 0.6667 0.3333 0.1067; neighbours 1 Zn at 1.82 Å, 3 V at 1.99 Å
O ×3 at 0.1742 0.8253 0.0898; neighbours 3 V at 1.91–2.06 Å, 1 Zn at 2.14 Å
O ×1 at 0.3333 0.6667 0.2436; neighbours 1 Zn at 1.98 Å, 3 V at 1.98 Å
Volume 450.0 Å³ per formula unit, formation energy -2290 kcal/mol

MgZnV2O6
Space group Cm (No. 8), 20 atoms in the conventional cell
Cell: a = 9.401 Å, b = 3.916 Å, c = 6.237 Å, β = 112.75 °
Mg ×2 at 0.5212 0.0000 0.7401; neighbours 6 O at 1.96–2.23 Å
V ×2 at 0.8202 0.0000 0.3728; neighbours 6 O at 1.68–2.26 Å
V ×2 at 0.6963 0.5000 0.6315; neighbours 6 O at 1.63–2.33 Å
Zn ×2 at 0.5754 0.5000 0.0782; neighbours 4 O at 1.94–2.08 Å
O ×2 at 0.9727 0.0000 0.2950; neighbours 2 V at 1.68–2.33 Å, 1 Zn at 1.94 Å
O ×2 at 0.5159 0.5000 0.7255; neighbours 2 Mg at 1.96 Å, 2 V at 2.00–2.26 Å, 1 Zn at 2.05 Å
O ×2 at 0.6518 0.0000 0.0931; neighbours 1 V at 1.85 Å, 1 Mg at 2.06 Å, 2 Zn at 2.08 Å
O ×2 at 0.8439 0.5000 0.8793; neighbours 1 V at 1.63 Å, 1 Mg at 2.16 Å
O ×2 at 0.6780 0.0000 0.5736; neighbours 3 V at 1.99–2.16 Å, 1 Mg at 2.11 Å
O ×2 at 0.8049 0.5000 0.4208; neighbours 3 V at 1.95–1.99 Å, 1 Mg at 2.23 Å
Volume 105.9 Å³ per formula unit, formation energy -552 kcal/mol

MgZn6V12O24
Space group Cm (No. 8), 86 atoms in the conventional cell
Cell: a = 10.534 Å, b = 5.892 Å, c = 14.549 Å, β = 91.07 °
Mg ×2 at 0.6675 0.0000 0.3351; neighbours 6 O at 2.02–2.11 Å
V ×2 at 0.6652 0.0000 0.8331; neighbours 6 O at 1.98–2.10 Å
V ×4 at 0.4172 0.2482 0.8325; neighbours 6 O at 1.98–2.07 Å
V ×2 at 0.4896 0.5000 0.4982; neighbours 6 O at 2.02–2.13 Å
V ×2 at 0.3281 0.5000 0.6671; neighbours 6 O at 2.01–2.05 Å
V ×4 at 0.7356 0.2462 0.5065; neighbours 6 O at 1.97–2.12 Å
V ×2 at 0.3426 0.0000 0.1707; neighbours 6 O at 2.07–2.16 Å
V ×4 at 0.6001 0.2486 0.1611; neighbours 6 O at 1.98–2.12 Å
V ×2 at 0.6666 0.5000 0.3357; neighbours 6 O at 1.97–2.09 Å
V ×2 at 0.3462 0.5000 0.0412; neighbours 4 O at 1.90–1.93 Å
Zn ×2 at 0.6727 0.5000 0.9531; neighbours 4 O at 1.96–1.99 Å
Zn ×2 at 0.4901 0.0000 0.6257; neighbours 4 O at 1.93–1.99 Å
Zn ×2 at 0.5036 0.0000 0.9974; neighbours 6 O at 2.07–2.20 Å
Zn ×2 at 0.3760 0.5000 0.2825; neighbours 4 O at 1.81–2.11 Å
Zn ×2 at 0.6596 0.5000 0.7117; neighbours 4 O at 1.98 Å
Zn ×2 at 0.4557 0.0000 0.3798; neighbours 4 O at 1.81–2.06 Å
O ×4 at 0.5792 0.7649 0.9063; neighbours 2 Zn at 1.96–2.09 Å, 2 V at 1.98–2.00 Å
O ×2 at 0.4985 0.0000 0.7586; neighbours 1 Zn at 1.93 Å, 3 V at 2.02–2.05 Å
O ×2 at 0.3476 0.0000 0.9084; neighbours 2 Zn at 1.97–2.07 Å, 2 V at 1.98 Å
O ×2 at 0.4813 0.5000 0.7524; neighbours 1 Zn at 1.98 Å, 3 V at 2.01 Å
O ×4 at 0.3992 0.2709 0.5782; neighbours 1 Zn at 1.98 Å, 3 V at 2.00–2.03 Å
O ×4 at 0.2560 0.2708 0.7540; neighbours 1 Zn at 1.98 Å, 3 V at 2.01–2.03 Å
O ×2 at 0.3353 0.5000 0.9105; neighbours 4 V at 1.90–2.10 Å
O ×2 at 0.3205 0.5000 0.4212; neighbours 1 Mg at 2.02 Å, 3 V at 2.09–2.12 Å, 1 Zn at 2.11 Å
O ×2 at 0.6690 0.0000 0.5837; neighbours 3 V at 1.97–2.05 Å, 1 Zn at 1.99 Å
O ×2 at 0.3007 0.0000 0.4322; neighbours 1 Zn at 1.81 Å, 3 V at 1.97 Å
O ×4 at 0.2512 0.7504 0.2558; neighbours 1 Zn at 2.01 Å, 1 Mg at 2.08 Å, 3 V at 2.08–2.16 Å
O ×4 at 0.5801 0.2517 0.4152; neighbours 1 Zn at 2.04 Å, 3 V at 2.09–2.13 Å, 1 Mg at 2.11 Å
O ×2 at 0.6507 0.5000 0.5752; neighbours 1 Zn at 1.99 Å, 3 V at 2.02 Å
O ×2 at 0.6779 0.5000 0.0903; neighbours 3 V at 1.99–2.07 Å, 1 Zn at 1.99 Å
O ×2 at 0.5354 0.5000 0.2377; neighbours 1 Zn at 1.81 Å, 3 V at 1.97–1.98 Å
O ×2 at 0.6751 0.0000 0.0858; neighbours 3 V at 1.93–2.00 Å, 1 Zn at 2.20 Å
O ×2 at 0.5179 0.0000 0.2465; neighbours 1 Mg at 2.02 Å, 1 Zn at 2.06 Å, 3 V at 2.12–2.13 Å
O ×4 at 0.4342 0.7577 0.0898; neighbours 3 V at 1.91–2.10 Å, 1 Zn at 2.10 Å
Volume 451.5 Å³ per formula unit, formation energy -2287 kcal/mol

Mg6ZnVO8
Space group P4/mmm (No. 123), 16 atoms in the conventional cell
Cell: a = 4.217 Å, c = 8.429 Å
Mg ×1 at 0.5000 0.5000 0.0000; neighbours 6 O at 2.11 Å
Mg ×1 at 0.5000 0.5000 0.5000; neighbours 6 O at 2.11 Å
Mg ×4 at 0.5000 0.0000 0.7512; neighbours 6 O at 2.10–2.12 Å
V ×1 at 0.0000 0.0000 0.5000; neighbours 6 O at 2.11–2.12 Å
Zn ×1 at 0.0000 0.0000 0.0000; neighbours 6 O at 2.09–2.11 Å
O ×2 at 0.0000 0.0000 0.7521; neighbours 1 Zn at 2.09 Å, 4 Mg at 2.11 Å, 1 V at 2.12 Å
O ×2 at 0.5000 0.5000 0.7500; neighbours 6 Mg at 2.11 Å
O ×2 at 0.5000 0.0000 0.0000; neighbours 4 Mg at 2.10 Å, 2 Zn at 2.11 Å
O ×2 at 0.5000 0.0000 0.5000; neighbours 4 Mg at 2.11 Å, 2 V at 2.11 Å
Volume 149.9 Å³ per formula unit, formation energy -1037 kcal/mol

MgZnV2O6
Space group Cm (No. 8), 20 atoms in the conventional cell
Cell: a = 10.265 Å, b = 3.767 Å, c = 6.893 Å, β = 101.64 °
Mg ×2 at 0.6548 0.5000 0.8694; neighbours 6 O at 2.01–2.40 Å
V ×2 at 0.7100 0.5000 0.3087; neighbours 5 O at 1.69–1.96 Å
V ×2 at 0.8043 0.0000 0.6423; neighbours 5 O at 1.64–1.99 Å
Zn ×2 at 0.8733 0.0000 0.1065; neighbours 4 O at 1.96–2.05 Å
O ×2 at 0.5682 0.5000 0.1346; neighbours 1 V at 1.69 Å, 1 Zn at 1.97 Å, 1 Mg at 2.19 Å
O ×2 at 0.9667 0.0000 0.7153; neighbours 1 V at 1.64 Å, 1 Mg at 2.01 Å
O ×2 at 0.8345 0.5000 0.1525; neighbours 1 V at 1.83 Å, 2 Zn at 1.96 Å, 1 Mg at 2.40 Å
O ×2 at 0.7211 0.0000 0.8628; neighbours 1 V at 1.89 Å, 2 Mg at 2.01 Å, 1 Zn at 2.05 Å
O ×2 at 0.7437 0.5000 0.5982; neighbours 3 V at 1.96–1.99 Å, 1 Mg at 2.24 Å
O ×2 at 0.7481 0.0000 0.3597; neighbours 3 V at 1.92–1.94 Å
Volume 130.5 Å³ per formula unit, formation energy -567 kcal/mol

MgZn6V12O24
Space group P1 (No. 1), 43 atoms in the conventional cell
Cell: a = 5.870 Å, b = 5.872 Å, c = 14.966 Å, α = 86.39 °, β = 86.39 °, γ = 60.70 °
Mg ×1 at 0.8058 0.8073 0.8396; neighbours 6 O at 2.00–2.18 Å
V ×1 at 0.2051 0.6943 0.1685; neighbours 6 O at 1.97–2.06 Å
V ×1 at 0.6994 0.6991 0.1739; neighbours 6 O at 1.97–2.05 Å, 1 V at 2.51 Å
V ×1 at 0.4988 0.0079 0.4951; neighbours 6 O at 1.98–2.06 Å, 1 V at 2.87 Å
V ×1 at 0.6945 0.2049 0.1684; neighbours 6 O at 1.97–2.06 Å
V ×1 at 0.8561 0.8557 0.3336; neighbours 6 O at 1.99–2.03 Å
V ×1 at 0.0093 0.0089 0.4958; neighbours 6 O at 1.98–2.05 Å, 2 V at 2.87 Å
V ×1 at 0.8096 0.2969 0.8322; neighbours 6 O at 2.03–2.08 Å
V ×1 at 0.0086 0.4985 0.4951; neighbours 6 O at 1.99–2.05 Å, 1 V at 2.87 Å
V ×1 at 0.2956 0.8111 0.8322; neighbours 6 O at 2.03–2.08 Å
V ×1 at 0.1540 0.1546 0.6667; neighbours 6 O at 2.02–2.12 Å
V ×1 at 0.3071 0.3085 0.8330; neighbours 6 O at 1.98–2.07 Å
V ×1 at 0.7522 0.7522 0.0077; neighbours 6 O at 1.98–2.36 Å, 1 V at 2.51 Å
Zn ×1 at 0.1822 0.1819 0.0392; neighbours 4 O at 1.92–2.09 Å
Zn ×1 at 0.5170 0.5162 0.3737; neighbours 4 O at 1.95 Å
Zn ×1 at 0.4708 0.4728 0.9915; neighbours 4 O at 1.88–2.16 Å
Zn ×1 at 0.8131 0.8143 0.6813; neighbours 4 O at 1.81–2.05 Å
Zn ×1 at 0.1909 0.1907 0.2897; neighbours 4 O at 1.94–1.99 Å
Zn ×1 at 0.4919 0.4921 0.6257; neighbours 4 O at 1.97–2.00 Å
O ×1 at 0.3624 0.3618 0.0988; neighbours 2 Zn at 1.88–2.09 Å, 2 V at 2.03 Å
O ×1 at 0.5257 0.5254 0.2420; neighbours 1 Zn at 1.97 Å, 3 V at 1.97–2.01 Å
O ×1 at 0.4057 0.8330 0.0847; neighbours 1 Zn at 1.92 Å, 3 V at 2.05–2.13 Å
O ×1 at 0.8335 0.4059 0.0848; neighbours 1 Zn at 1.92 Å, 3 V at 2.05–2.13 Å
O ×1 at 0.5582 0.0119 0.2513; neighbours 1 Zn at 1.95 Å, 3 V at 1.99–2.01 Å
O ×1 at 0.6940 0.6901 0.4197; neighbours 1 Zn at 1.95 Å, 3 V at 2.00–2.03 Å
O ×1 at 0.0127 0.5580 0.2514; neighbours 1 Zn at 1.95 Å, 3 V at 1.99–2.02 Å
O ×1 at 0.8774 0.8768 0.1032; neighbours 4 V at 1.97–2.02 Å
O ×1 at 0.6939 0.1530 0.4185; neighbours 1 Zn at 1.95 Å, 3 V at 2.00–2.02 Å
O ×1 at 0.8313 0.8311 0.5601; neighbours 1 Zn at 1.81 Å, 3 V at 1.98 Å
O ×1 at 0.0157 0.0162 0.2450; neighbours 1 Zn at 1.94 Å, 3 V at 2.02–2.04 Å
O ×1 at 0.1539 0.6962 0.4187; neighbours 1 Zn at 1.95 Å, 3 V at 2.01 Å
O ×1 at 0.8596 0.3123 0.5797; neighbours 1 Zn at 1.98 Å, 3 V at 2.03–2.05 Å
O ×1 at 0.9782 0.9794 0.7525; neighbours 1 Zn at 2.05 Å, 3 V at 2.05–2.12 Å, 1 Mg at 2.10 Å
O ×1 at 0.3169 0.8597 0.5800; neighbours 1 Zn at 1.98 Å, 3 V at 2.03–2.05 Å
O ×1 at 0.1805 0.1794 0.4232; neighbours 3 V at 1.98 Å, 1 Zn at 1.99 Å
O ×1 at 0.1357 0.1371 0.9051; neighbours 3 V at 1.98–2.03 Å, 1 Zn at 2.09 Å
O ×1 at 0.9843 0.4738 0.7531; neighbours 1 Zn at 2.02 Å, 3 V at 2.07–2.12 Å, 1 Mg at 2.18 Å
O ×1 at 0.3132 0.3175 0.5786; neighbours 1 Zn at 1.97 Å, 3 V at 2.02–2.06 Å
O ×1 at 0.4725 0.9861 0.7531; neighbours 1 Zn at 2.02 Å, 3 V at 2.07–2.12 Å, 1 Mg at 2.18 Å
O ×1 at 0.1268 0.6267 0.9127; neighbours 1 Mg at 2.01 Å, 3 V at 2.05–2.36 Å, 1 Zn at 2.16 Å
O ×1 at 0.4800 0.4812 0.7600; neighbours 3 V at 2.00–2.04 Å, 1 Zn at 2.00 Å
O ×1 at 0.6255 0.1281 0.9126; neighbours 1 Mg at 2.01 Å, 3 V at 2.05–2.36 Å, 1 Zn at 2.16 Å
O ×1 at 0.6259 0.6272 0.9040; neighbours 1 Zn at 1.97 Å, 1 Mg at 2.00 Å, 3 V at 2.04–2.08 Å
Volume 448.7 Å³ per formula unit, formation energy -2288 kcal/mol